Relaxed crystal structure (calculated, ±5 kJ/mol per atom)

Sc7Mn6Ge8
Space group I4/mmm (No. 139), 84 atoms in the conventional cell
Cell: a = 9.968 Å, c = 14.087 Å
Sc ×16 at 0.5000 0.7525 0.8103; neighbours 7 Ge at 2.61–3.00 Å, 3 Mn at 3.04–3.26 Å, 7 Sc at 3.25–3.88 Å
Sc ×4 at 0.0000 0.0000 0.1645; neighbours 8 Mn at 2.87–3.38 Å, 5 Ge at 2.88–3.13 Å, 4 Sc at 3.25 Å
Sc ×8 at 0.3232 0.3232 0.0000; neighbours 6 Ge at 2.63–2.96 Å, 5 Mn at 2.86–3.52 Å, 6 Sc at 3.29–3.53 Å
Mn ×16 at 0.0000 0.3273 0.1010; neighbours 5 Ge at 2.53–2.71 Å, 4 Mn at 2.78–3.44 Å, 6 Sc at 3.04–3.52 Å
Mn ×8 at 0.1200 0.1200 0.0000; neighbours 7 Mn at 2.39–3.38 Å, 2 Ge at 2.59 Å, 3 Sc at 2.86 Å
Ge ×4 at 0.5000 0.5000 0.8867; neighbours 9 Sc at 2.74–3.13 Å
Ge ×4 at 0.0000 0.5000 0.2500; neighbours 4 Sc at 2.61 Å, 4 Mn at 2.71 Å
Ge ×8 at 0.1271 0.5000 0.0000; neighbours 1 Ge at 2.53 Å, 4 Mn at 2.57 Å, 4 Sc at 2.63–2.93 Å
Ge ×16 at 0.2046 0.2046 0.1633; neighbours 3 Mn at 2.53–2.59 Å, 1 Ge at 2.76 Å, 6 Sc at 2.84–3.00 Å
Volume 349.9 Å³ per formula unit, formation energy -1277 kJ/mol